Relaxed crystal structure (calculated, from a machine-learned potential, ±0.03 eV per atom)

CsCeF5
Space group P2_1/c (No. 14), 56 atoms in the conventional cell
Cell: a = 8.171 Å, b = 14.183 Å, c = 8.257 Å, β = 103.09 °
Cs ×4 at 0.7158 0.5204 0.7776; neighbours 11 F at 2.88–3.63 Å
Cs ×4 at 0.2268 0.4793 0.7390; neighbours 10 F at 2.91–3.63 Å
Ce ×4 at 0.5494 0.2516 0.5469; neighbours 9 F at 2.13–2.68 Å
Ce ×4 at 0.9742 0.2470 0.9173; neighbours 9 F at 2.13–2.79 Å
F ×4 at 0.0584 0.1059 0.9017; neighbours 1 Ce at 2.13 Å, 3 Cs at 2.88–3.06 Å
F ×4 at 0.0113 0.3945 0.9546; neighbours 1 Ce at 2.13 Å, 3 Cs at 3.01–3.09 Å
F ×4 at 0.5099 0.1042 0.5037; neighbours 1 Ce at 2.13 Å, 4 Cs at 3.04–3.30 Å
F ×4 at 0.2625 0.2360 0.4819; neighbours 2 Ce at 2.29 Å, 2 Cs at 3.63 Å
F ×4 at 0.4612 0.2052 0.7774; neighbours 2 Ce at 2.26–2.28 Å, 1 Cs at 2.98 Å
F ×4 at 0.8111 0.1843 0.6559; neighbours 3 Ce at 2.33–2.79 Å, 1 Cs at 3.07 Å
F ×4 at 0.7649 0.3435 0.4907; neighbours 2 Ce at 2.32 Å, 2 Cs at 3.16–3.53 Å
F ×4 at 0.4651 0.3915 0.5716; neighbours 1 Ce at 2.13 Å, 3 Cs at 2.91–3.18 Å
F ×4 at 0.7098 0.3115 0.8194; neighbours 3 Ce at 2.32–2.68 Å, 1 Cs at 2.98 Å
F ×4 at 0.0669 0.2117 0.1881; neighbours 2 Ce at 2.25–2.27 Å, 1 Cs at 3.00 Å
Volume 116.5 Å³ per formula unit, formation energy -26.44 eV per formula unit